Relaxed crystal structures (computed, ±5 kJ/mol per atom)

### Ta4C3
Space group Pm-3m (No. 221), 7 atoms in the conventional cell
Cell: a = 4.414 Å
Ta ×3 at 0.0000 0.5000 0.5000; neighbours 4 C at 2.21 Å, 12 Ta at 3.12 Å
Ta ×1 at 0.0000 0.0000 0.0000; neighbours 6 C at 2.21 Å, 12 Ta at 3.12 Å
C ×3 at 0.5000 0.0000 0.0000; neighbours 6 Ta at 2.21 Å
Volume 86.0 Å³ per formula unit, formation energy -396 kJ/mol

### Ag3HgVO4
Space group P1 (No. 1), 9 atoms in the conventional cell
Cell: a = 4.597 Å, b = 5.792 Å, c = 5.986 Å, α = 80.96 °, β = 67.75 °, γ = 67.10 °
V ×1 at 0.0089 0.0030 0.9930; neighbours 4 O at 1.71–1.73 Å
Ag ×1 at 0.3914 0.4085 0.7401; neighbours 3 O at 2.30–2.42 Å
Ag ×1 at 0.1951 0.2505 0.4125; neighbours 3 O at 2.32–2.38 Å
Ag ×1 at 0.8557 0.7372 0.5932; neighbours 3 O at 2.28–2.43 Å
Hg ×1 at 0.5133 0.5898 0.2825; neighbours 3 O at 2.36–2.44 Å
O ×1 at 0.3901 0.7526 0.9249; neighbours 1 V at 1.73 Å, 2 Ag at 2.28–2.42 Å, 1 Hg at 2.38 Å
O ×1 at 0.0452 0.2631 0.0716; neighbours 1 V at 1.73 Å, 2 Ag at 2.30–2.37 Å, 1 Hg at 2.44 Å
O ×1 at 0.7158 0.9186 0.2353; neighbours 1 V at 1.72 Å, 1 Hg at 2.36 Å, 2 Ag at 2.38–2.43 Å
O ×1 at 0.8846 0.0767 0.7468; neighbours 1 V at 1.71 Å, 3 Ag at 2.32–2.37 Å
Volume 135.9 Å³ per formula unit, formation energy -965 kJ/mol

### BaSrYWO6
Space group F-43m (No. 216), 40 atoms in the conventional cell
Cell: a = 8.312 Å
Ba ×4 at 0.7500 0.2500 0.2500; neighbours 12 O at 2.94 Å
Sr ×4 at 0.7500 0.7500 0.2500; neighbours 12 O at 2.94 Å
Y ×4 at 0.0000 0.0000 0.5000; neighbours 6 O at 2.20 Å
W ×4 at 0.0000 0.0000 0.0000; neighbours 6 O at 1.96 Å
O ×24 at 0.7353 0.0000 0.5000; neighbours 1 W at 1.96 Å, 1 Y at 2.20 Å, 2 Sr at 2.94 Å, 2 Ba at 2.94 Å
Volume 143.6 Å³ per formula unit, formation energy -3012 kJ/mol

### Rb2UC2SO11
Space group Pna2_1 (No. 33), 68 atoms in the conventional cell
Cell: a = 9.590 Å, b = 16.736 Å, c = 6.857 Å
Rb ×4 at 0.6349 0.5199 0.7731; neighbours 9 O at 2.78–3.40 Å
Rb ×4 at 0.6977 0.2990 0.2527; neighbours 12 O at 2.78–3.63 Å
U ×4 at 0.9642 0.3586 0.7526; neighbours 7 O at 1.78–2.40 Å
C ×4 at 0.9867 0.1715 0.8729; neighbours 2 O at 1.23–1.28 Å, 1 C at 1.55 Å
C ×4 at 0.9890 0.1703 0.6465; neighbours 2 O at 1.23–1.28 Å, 1 C at 1.55 Å
S ×4 at 0.9772 0.5860 0.7528; neighbours 4 O at 1.44–1.49 Å
O ×4 at 0.1488 0.3685 0.7500; neighbours 1 U at 1.78 Å
O ×4 at 0.7787 0.3492 0.7544; neighbours 1 U at 1.79 Å, 3 Rb at 3.17–3.63 Å
O ×4 at 0.9785 0.2396 0.5687; neighbours 1 C at 1.28 Å, 1 U at 2.36 Å, 2 Rb at 3.09–3.60 Å
O ×4 at 0.0679 0.6026 0.9237; neighbours 1 S at 1.49 Å, 1 U at 2.37 Å, 1 Rb at 3.02 Å
O ×4 at 0.0661 0.6018 0.5805; neighbours 1 S at 1.48 Å, 1 U at 2.36 Å, 1 Rb at 3.05 Å
O ×4 at 0.9773 0.2417 0.9456; neighbours 1 C at 1.28 Å, 1 U at 2.37 Å, 2 Rb at 3.06–3.54 Å
O ×4 at 0.9373 0.5010 0.7546; neighbours 1 S at 1.47 Å, 1 U at 2.40 Å, 1 Rb at 2.92 Å
O ×4 at 0.8540 0.6356 0.7542; neighbours 1 S at 1.44 Å, 2 Rb at 2.78–2.86 Å
O ×4 at 0.7142 0.4995 0.3423; neighbours 3 Rb at 3.07–3.42 Å
O ×4 at 0.9983 0.1094 0.9672; neighbours 1 C at 1.23 Å, 3 Rb at 2.86–3.14 Å
O ×4 at 0.0047 0.1073 0.5572; neighbours 1 C at 1.23 Å, 3 Rb at 2.78–3.20 Å
Volume 275.2 Å³ per formula unit, formation energy -3074 kJ/mol

### VH2SeO5
Space group P-1 (No. 2), 18 atoms in the conventional cell
Cell: a = 5.854 Å, b = 6.098 Å, c = 6.290 Å, α = 93.87 °, β = 100.86 °, γ = 116.58 °
V ×2 at 0.7289 0.7088 0.6900; neighbours 6 O at 1.60–2.22 Å
H ×2 at 0.8244 0.3053 0.5466; neighbours 1 O at 0.97 Å
H ×2 at 0.9769 0.3922 0.7923; neighbours 1 O at 0.97 Å
Se ×2 at 0.6551 0.8059 0.1631; neighbours 3 O at 1.67–1.75 Å
O ×2 at 0.6147 0.9009 0.7111; neighbours 1 V at 1.60 Å
O ×2 at 0.8595 0.4191 0.6779; neighbours 2 H at 0.97 Å, 1 V at 2.22 Å
O ×2 at 0.8070 0.6931 0.0141; neighbours 1 Se at 1.71 Å, 1 V at 2.02 Å
O ×2 at 0.8968 0.0761 0.3084; neighbours 1 Se at 1.67 Å, 1 V at 1.98 Å
O ×2 at 0.6280 0.6107 0.3584; neighbours 1 Se at 1.75 Å, 2 V at 2.03–2.07 Å
Volume 97.1 Å³ per formula unit, formation energy -1316 kJ/mol

### Fe2CPO7
Space group P2_1/c (No. 14), 44 atoms in the conventional cell
Cell: a = 9.975 Å, b = 6.384 Å, c = 9.462 Å, β = 115.99 °
Fe ×4 at 0.8658 0.3576 0.9959; neighbours 6 O at 1.77–2.16 Å
Fe ×4 at 0.2388 0.9731 0.2367; neighbours 6 O at 1.81–2.09 Å
P ×4 at 0.1017 0.3311 0.3822; neighbours 4 O at 1.50–1.57 Å
C ×4 at 0.4650 0.5441 0.0525; neighbours 2 O at 1.24–1.26 Å, 1 C at 1.55 Å
O ×4 at 0.2110 0.2531 0.3250; neighbours 1 P at 1.50 Å, 1 Fe at 2.04 Å
O ×4 at 0.8434 0.4780 0.5052; neighbours 1 P at 1.55 Å, 2 Fe at 2.07–2.16 Å
O ×4 at 0.3293 0.5935 0.9767; neighbours 1 C at 1.26 Å, 2 Fe at 2.09 Å
O ×4 at 0.4557 0.0589 0.3045; neighbours 1 C at 1.24 Å, 1 Fe at 2.04 Å
O ×4 at 0.2494 0.6945 0.2048; neighbours 2 Fe at 1.77–1.81 Å
O ×4 at 0.9539 0.3928 0.2417; neighbours 1 P at 1.54 Å, 2 Fe at 2.08–2.11 Å
O ×4 at 0.0688 0.1638 0.4841; neighbours 1 P at 1.57 Å, 2 Fe at 2.04–2.08 Å
Volume 135.4 Å³ per formula unit, formation energy -1885 kJ/mol

Relaxed crystal structure

### K3H7P2O10
Space group P2_1/c (No. 14), 88 atoms in the conventional cell
Cell: a = 6.044 Å, b = 10.280 Å, c = 16.783 Å, β = 90.27 °
K ×4; neighbours 8 O at 2.70–3.11 Å
K ×4; neighbours 8 O at 2.71–3.00 Å
K ×4; neighbours 8 O at 2.69–3.31 Å
P ×4; neighbours 4 O at 1.49–1.61 Å
P ×4; neighbours 4 O at 1.51–1.63 Å
H ×4; neighbours 1 O at 1.01 Å
H ×4; neighbours 1 O at 0.97 Å
H ×4; neighbours 1 O at 0.98 Å
H ×4; neighbours 1 O at 0.98 Å
H ×4; neighbours 1 O at 0.98 Å
H ×4; neighbours 1 O at 0.98 Å
H ×4; neighbours 1 O at 0.98 Å
O ×4; neighbours 1 H at 1.01 Å, 1 P at 1.58 Å, 2 K at 2.78–3.00 Å
O ×4; neighbours 1 P at 1.50 Å, 3 K at 2.71–3.03 Å
O ×4; neighbours 1 P at 1.49 Å, 3 K at 2.69–2.92 Å
O ×4; neighbours 2 P at 1.61–1.63 Å, 1 K at 2.81 Å
O ×4; neighbours 1 P at 1.51 Å, 2 K at 2.74–2.93 Å
O ×4; neighbours 1 P at 1.51 Å, 1 K at 2.71 Å
O ×4; neighbours 1 P at 1.51 Å, 2 K at 2.77–2.96 Å
O ×4; neighbours 2 H at 0.97 Å, 3 K at 2.74–3.12 Å
O ×4; neighbours 2 H at 0.98 Å, 4 K at 2.75–3.31 Å
O ×4; neighbours 2 H at 0.98 Å, 3 K at 2.70–3.11 Å
Volume 260.7 Å³ per formula unit, formation energy −4019 kJ/mol